Crystal structures (computed, machine-learned potential, ±0.03 eV/atom)

### Na10Zr4Ta4Si11SO48
Space group P1 (No. 1), 234 atoms in the conventional cell
Cell: a = 8.967 Å, b = 15.527 Å, c = 22.231 Å, α = 89.72 °, β = 89.92 °, γ = 89.90 °
Na: neighbours 6 to 9 O at 2.30–3.04 Å
Zr: neighbours 6 O at 1.97–2.32 Å
Ta: neighbours 6 O at 1.89–2.06 Å
Si: neighbours 4 O at 1.59–1.65 Å
S: neighbours 4 O at 1.46 Å
O: neighbours 0 to 1 S at 1.46 Å, 0 to 1 Zr at 1.97–2.32 Å, 0 to 1 Si at 1.59–1.65 Å, 0 to 3 Na at 2.30–3.04 Å, 0 to 1 Ta at 1.89–2.06 Å
Volume 1031.7 Å³ per formula unit, formation energy -2.999 eV/atom

---

### KCNSe
Space group P2_1/c (No. 14), 16 atoms in the conventional cell
Cell: a = 4.338 Å, b = 7.445 Å, c = 11.906 Å, β = 101.24 °
K ×4 at 0.8842 0.1937 0.6014; neighbours 3 N at 2.80–2.96 Å, 5 Se at 3.32–4.19 Å
C ×4 at 0.3551 0.2905 0.3852; neighbours 1 N at 1.17 Å, 1 Se at 1.80 Å
Se ×4 at 0.5180 0.9664 0.1995; neighbours 1 C at 1.80 Å, 5 K at 3.32–4.19 Å
N ×4 at 0.2726 0.1751 0.4397; neighbours 1 C at 1.17 Å, 3 K at 2.80–2.96 Å
Volume 94.3 Å³ per formula unit, formation energy -0.400 eV/atom

---

### ZnB2N4F8
Space group P1 (No. 1), 60 atoms in the conventional cell
Cell: a = 4.126 Å, b = 13.308 Å, c = 14.818 Å, α = 90.08 °, β = 91.08 °, γ = 92.22 °
Zn ×1 at 0.9794 0.0352 0.9063; neighbours 2 F at 2.03–2.08 Å, 3 N at 2.07–2.34 Å
Zn ×1 at 0.4606 0.4675 0.4032; neighbours 2 F at 2.03–2.09 Å, 3 N at 2.07–2.35 Å
Zn ×1 at 0.9719 0.9630 0.0962; neighbours 2 F at 2.03–2.08 Å, 3 N at 2.07–2.33 Å
Zn ×1 at 0.4941 0.5292 0.5963; neighbours 2 F at 2.04–2.09 Å, 3 N at 2.07–2.35 Å
B ×1 at 0.5134 0.0008 0.2351; neighbours 4 F at 1.34–1.44 Å
B ×1 at 0.9611 0.4938 0.7338; neighbours 4 F at 1.34–1.43 Å
B ×1 at 0.4377 0.0025 0.7662; neighbours 4 F at 1.34–1.44 Å
B ×1 at 0.9899 0.4999 0.2646; neighbours 4 F at 1.34–1.43 Å
B ×1 at 0.9742 0.7697 0.8397; neighbours 3 F at 1.30–1.32 Å
B ×1 at 0.8195 0.7333 0.3421; neighbours 3 F at 1.31–1.32 Å
B ×1 at 0.3309 0.2333 0.1587; neighbours 3 F at 1.31–1.32 Å
B ×1 at 0.1296 0.2620 0.6558; neighbours 3 F at 1.31–1.32 Å
N ×1 at 0.6265 0.9987 0.9999; neighbours 1 N at 1.24 Å, 2 Zn at 2.07 Å
N ×1 at 0.8269 0.4991 0.4983; neighbours 1 N at 1.24 Å, 2 Zn at 2.07 Å
N ×1 at 0.3253 0.9985 0.0024; neighbours 1 N at 1.24 Å, 2 Zn at 2.07 Å
N ×1 at 0.1284 0.4987 0.5010; neighbours 1 N at 1.24 Å, 2 Zn at 2.07 Å
N ×1 at 0.8536 0.9922 0.5150; neighbours 1 N at 1.22 Å, 1 F at 1.39 Å
N ×1 at 0.6129 0.5180 0.0039; neighbours 1 N at 1.22 Å, 1 F at 1.39 Å
N ×1 at 0.1292 0.0018 0.4862; neighbours 1 N at 1.22 Å, 1 F at 1.38 Å
N ×1 at 0.3228 0.5055 0.9869; neighbours 1 N at 1.22 Å, 1 F at 1.38 Å
N ×1 at 0.7522 0.2798 0.9011; neighbours 1 N at 1.10 Å
N ×1 at 0.6992 0.2230 0.3982; neighbours 1 N at 1.10 Å
N ×1 at 0.0942 0.7938 0.1040; neighbours 1 N at 1.10 Å, 1 Zn at 2.33 Å
N ×1 at 0.2926 0.7774 0.6084; neighbours 1 N at 1.10 Å
N ×1 at 0.1898 0.7182 0.1084; neighbours 1 N at 1.10 Å
N ×1 at 0.3781 0.7008 0.6016; neighbours 1 N at 1.10 Å, 1 Zn at 2.35 Å
N ×1 at 0.8561 0.2052 0.9040; neighbours 1 N at 1.10 Å, 1 Zn at 2.34 Å
N ×1 at 0.5915 0.2969 0.4018; neighbours 1 N at 1.10 Å, 1 Zn at 2.35 Å
F ×1 at 0.6254 0.9144 0.1886; neighbours 1 B at 1.44 Å, 1 Zn at 2.08 Å
F ×1 at 0.8444 0.5818 0.6905; neighbours 1 B at 1.43 Å, 1 Zn at 2.09 Å
F ×1 at 0.3264 0.0870 0.8157; neighbours 1 B at 1.44 Å, 1 Zn at 2.08 Å
F ×1 at 0.1081 0.4137 0.3106; neighbours 1 B at 1.43 Å, 1 Zn at 2.09 Å
F ×1 at 0.5875 0.9987 0.3234; neighbours 1 B at 1.34 Å
F ×1 at 0.8963 0.4911 0.8219; neighbours 1 B at 1.34 Å
F ×1 at 0.3652 0.0088 0.6780; neighbours 1 B at 1.34 Å
F ×1 at 0.0530 0.4989 0.1764; neighbours 1 B at 1.34 Å
F ×1 at 0.6386 0.0852 0.1896; neighbours 1 B at 1.40 Å
F ×1 at 0.8274 0.4116 0.6845; neighbours 1 B at 1.40 Å
F ×1 at 0.7769 0.0055 0.7825; neighbours 1 B at 1.41 Å, 1 Zn at 2.03 Å
F ×1 at 0.6526 0.4964 0.2802; neighbours 1 B at 1.41 Å, 1 Zn at 2.03 Å
F ×1 at 0.3098 0.9166 0.8085; neighbours 1 B at 1.39 Å
F ×1 at 0.1227 0.5841 0.3112; neighbours 1 B at 1.40 Å
F ×1 at 0.1737 0.9965 0.2193; neighbours 1 B at 1.42 Å, 1 Zn at 2.03 Å
F ×1 at 0.2985 0.4978 0.7187; neighbours 1 B at 1.41 Å, 1 Zn at 2.04 Å
F ×1 at 0.6753 0.6198 0.9891; neighbours 1 N at 1.39 Å
F ×1 at 0.7766 0.8903 0.5063; neighbours 1 N at 1.39 Å
F ×1 at 0.2589 0.4042 0.0011; neighbours 1 N at 1.38 Å
F ×1 at 0.2070 0.1034 0.4949; neighbours 1 N at 1.38 Å
F ×1 at 0.8781 0.8189 0.9115; neighbours 1 B at 1.32 Å
F ×1 at 0.6899 0.6898 0.4137; neighbours 1 B at 1.32 Å
F ×1 at 0.1923 0.1896 0.0869; neighbours 1 B at 1.32 Å
F ×1 at 0.2620 0.3054 0.5845; neighbours 1 B at 1.32 Å
F ×1 at 0.8153 0.7772 0.7633; neighbours 1 B at 1.30 Å
F ×1 at 0.0823 0.7905 0.3516; neighbours 1 B at 1.31 Å
F ×1 at 0.1950 0.2235 0.2372; neighbours 1 B at 1.31 Å
F ×1 at 0.2719 0.2727 0.7349; neighbours 1 B at 1.31 Å
F ×1 at 0.5913 0.2910 0.1490; neighbours 1 B at 1.31 Å
F ×1 at 0.8673 0.2047 0.6454; neighbours 1 B at 1.31 Å
F ×1 at 0.2154 0.7096 0.8482; neighbours 1 B at 1.31 Å
F ×1 at 0.6732 0.7231 0.2635; neighbours 1 B at 1.31 Å
Volume 203.2 Å³ per formula unit, formation energy -1.798 eV/atom

---

### LiCoPO4
Space group P2_1/c (No. 14), 28 atoms in the conventional cell
Cell: a = 5.092 Å, b = 5.968 Å, c = 10.205 Å, β = 115.37 °
Li ×4 at 0.5937 0.3608 0.9309; neighbours 5 O at 1.86–2.46 Å
Co ×4 at 0.9521 0.8883 0.1623; neighbours 7 O at 2.13–2.42 Å
P ×4 at 0.3947 0.3501 0.6349; neighbours 4 O at 1.53–1.55 Å
O ×4 at 0.2521 0.3361 0.7415; neighbours 1 P at 1.55 Å, 1 Li at 1.98 Å, 2 Co at 2.15–2.17 Å
O ×4 at 0.2732 0.8575 0.7746; neighbours 1 P at 1.54 Å, 2 Co at 2.13–2.16 Å, 1 Li at 2.46 Å
O ×4 at 0.2762 0.5658 0.5472; neighbours 1 P at 1.54 Å, 1 Li at 1.86 Å, 2 Co at 2.22–2.42 Å
O ×4 at 0.3033 0.1627 0.5214; neighbours 1 P at 1.53 Å, 2 Li at 1.88–2.06 Å, 1 Co at 2.22 Å
Volume 70.1 Å³ per formula unit, formation energy -2.258 eV/atom

---

### NaMo3Te3
Space group P6_3/m (No. 176), 14 atoms in the conventional cell
Cell: a = 9.171 Å, c = 4.580 Å
Na ×2 at 0.3333 0.6667 0.2500; neighbours 9 Te at 3.33–3.63 Å, 3 Mo at 3.86 Å
Te ×6 at 0.3887 0.0867 0.2500; neighbours 4 Mo at 2.79–2.86 Å, 3 Na at 3.33–3.63 Å
Mo ×6 at 0.1413 0.1840 0.2500; neighbours 8 Mo at 2.65–3.82 Å, 4 Te at 2.79–2.86 Å, 1 Na at 3.86 Å
Volume 166.8 Å³ per formula unit, formation energy -0.474 eV/atom

---

### CdIO9
Space group P2_1/c (No. 14), 44 atoms in the conventional cell
Cell: a = 6.103 Å, b = 10.847 Å, c = 11.842 Å, β = 119.14 °
Cd ×4 at 0.7642 0.3464 0.0417; neighbours 5 O at 2.18–2.33 Å
I ×4 at 0.1064 0.1658 0.3766; neighbours 5 O at 1.76–1.88 Å
O ×4 at 0.8473 0.0768 0.3826; neighbours 1 I at 1.88 Å, 1 Cd at 2.33 Å
O ×4 at 0.9862 0.2626 0.4665; neighbours 1 I at 1.88 Å, 1 Cd at 2.28 Å
O ×4 at 0.9631 0.2255 0.2185; neighbours 1 I at 1.76 Å, 1 Cd at 2.26 Å
O ×4 at 0.4022 0.2463 0.4600; neighbours 1 I at 1.81 Å, 1 Cd at 2.18 Å
O ×4 at 0.2521 0.0215 0.3715; neighbours 1 I at 1.82 Å, 1 Cd at 2.18 Å
O ×4 at 0.4694 0.2471 0.7282; neighbours 1 O at 1.21 Å
O ×4 at 0.5946 0.6412 0.8001; neighbours 1 O at 1.21 Å
O ×4 at 0.6767 0.5120 0.4226; neighbours 1 O at 1.21 Å
O ×4 at 0.7789 0.4864 0.5360; neighbours 1 O at 1.21 Å
Volume 171.2 Å³ per formula unit, formation energy -0.152 eV/atom

* * *

Crystal structures (±1.2 kcal/mol per atom)

EuTe
Space group Fm-3m (No. 225), 8 atoms in the conventional cell
Cell: a = 6.556 Å
Eu ×4; neighbours 6 Te at 3.28 Å, 12 Eu at 4.64 Å
Te ×4; neighbours 6 Eu at 3.28 Å
Volume 70.4 Å³ per formula unit, formation energy -92 kcal/mol
Same arrangement of atoms: WC, GdP, ThP, CaZn

---

Sc2OsAu
Space group Fm-3m (No. 225), 16 atoms in the conventional cell
Cell: a = 6.535 Å
Sc ×8; neighbours 4 Au at 2.83 Å, 4 Os at 2.83 Å, 6 Sc at 3.27 Å
Os ×4; neighbours 8 Sc at 2.83 Å, 6 Au at 3.27 Å
Au ×4; neighbours 8 Sc at 2.83 Å, 6 Os at 3.27 Å
Volume 69.8 Å³ per formula unit, formation energy -52 kcal/mol
Same arrangement of atoms: MgTaRu2, TaNbW2, Pd2AuCd, Ti2FeCo